# Cr2V4O13 polymorphs (computed, ±7 meV/atom)

1) P2_1/c, 271.7 Å³ per formula unit, energy above the lowest 1 meV/atom; a = 8.268 Å, b = 9.275 Å, c = 14.536 Å, β = 102.8 °
   V: 4 O at 1.65–1.78 Å
   Cr: 6 O at 1.93–1.98 Å
   O: 1 to 2 V at 1.65–1.78 Å, 0 to 2 Cr at 1.93–1.98 Å

2) P2_1/c, 269.9 Å³ per formula unit, energy above the lowest 0 meV/atom; a = 8.230 Å, b = 9.296 Å, c = 14.422 Å, β = 101.9 °
   V: 4 O at 1.65–1.79 Å
   Cr: 6 O at 1.93–1.99 Å
   O: 1 to 2 V at 1.65–1.79 Å, 0 to 2 Cr at 1.93–1.99 Å


# LiCrVO4 polymorphs (±1.1 kcal/mol)

1) Imma, 68.1 Å³ per formula unit, energy above the lowest 13.7 kcal/mol
   Li: 6 O at 2.13–2.15 Å
   V: 6 O at 1.87–1.99 Å
   Cr: 6 O at 1.95–1.97 Å
   O: 1 to 2 V at 1.87–1.99 Å, 1 to 2 Cr at 1.95–1.97 Å, 1 to 2 Li at 2.13–2.15 Å
2) P1, 69.6 Å³ per formula unit, energy above the lowest 9.5 kcal/mol
   Li: 6 O at 1.97–2.22 Å
   V: 6 O at 1.78–2.07 Å
   Cr: 6 O at 1.94–2.03 Å
   O: 1 to 2 V at 1.78–2.07 Å, 1 to 2 Cr at 1.94–2.03 Å, 1 to 2 Li at 1.97–2.22 Å
3) Imma, 69.3 Å³ per formula unit, energy above the lowest 0.0 kcal/mol
   Li: 4 O at 1.94–1.97 Å
   V: 6 O at 1.88–1.97 Å
   Cr: 6 O at 1.97–1.99 Å
   O: 1 to 2 V at 1.88–1.97 Å, 1 Li at 1.94–1.97 Å, 1 to 2 Cr at 1.97–1.99 Å
4) Imma, 67.7 Å³ per formula unit, energy above the lowest 9.3 kcal/mol
   Li: 6 O at 2.00–2.07 Å
   V: 4 O at 1.75–1.87 Å
   Cr: 6 O at 1.98 Å
   O: 1 V at 1.75–1.87 Å, 1 to 2 Cr at 1.98 Å, 1 to 2 Li at 2.00–2.07 Å


# Li2CrV3O8 polymorphs (±7 meV/atom)

A) C2/m, 139.4 Å³ per formula unit, energy above the lowest 1 meV/atom
   Li: 4 O at 1.95 Å
   V: 6 O at 1.88–2.01 Å
   Cr: 6 O at 1.97 Å
   O: 1 Li at 1.95 Å, 2 to 3 V at 1.88–2.01 Å, 0 to 1 Cr at 1.97 Å

B) C2/c, 139.6 Å³ per formula unit, energy above the lowest 0 meV/atom
   Li: 4 O at 1.95 Å
   V: 6 O at 1.84–2.05 Å, 1 to 2 V at 2.86 Å
   Cr: 6 O at 1.97–2.00 Å
   O: 1 Li at 1.95 Å, 2 to 3 V at 1.84–2.05 Å, 0 to 1 Cr at 1.97–2.00 Å

C) C2/c, 139.6 Å³ per formula unit, energy above the lowest 1 meV/atom
   Li: 4 O at 1.95–1.96 Å
   V: 6 O at 1.88–2.03 Å
   Cr: 6 O at 1.97–2.00 Å
   O: 1 Li at 1.95–1.96 Å, 2 to 3 V at 1.88–2.03 Å, 0 to 1 Cr at 1.97–2.00 Å

D) P-1, 140.0 Å³ per formula unit, energy above the lowest 80 meV/atom
   Li: 6 O at 2.10–2.24 Å
   V: 6 O at 1.86–2.01 Å, 0 to 2 V at 2.88 Å
   Cr: 6 O at 1.96–1.98 Å
   O: 2 to 3 V at 1.86–2.01 Å, 1 to 2 Li at 2.10–2.24 Å, 0 to 1 Cr at 1.96–1.98 Å

E) P-1, 139.9 Å³ per formula unit, energy above the lowest 62 meV/atom
   Li: 6 O at 2.03–2.21 Å
   V: 6 O at 1.85–2.08 Å, 0 to 1 V at 2.85 Å
   Cr: 6 O at 1.97–2.02 Å
   O: 0 to 2 Cr at 1.97–2.02 Å, 1 to 3 V at 1.85–2.08 Å, 1 to 2 Li at 2.03–2.21 Å

F) Cc, 134.5 Å³ per formula unit, energy above the lowest 19 meV/atom
   Li: 4 O at 1.75–1.96 Å
   V: 6 O at 1.87–2.05 Å, 2 V at 2.75–2.79 Å
   Cr: 6 O at 1.99–2.03 Å
   O: 2 to 3 V at 1.87–2.05 Å, 1 Li at 1.75–1.96 Å, 0 to 1 Cr at 1.99–2.03 Å

G) P2_1, 139.3 Å³ per formula unit, energy above the lowest 3 meV/atom
   Li: 4 O at 1.93–1.99 Å
   V: 6 O at 1.85–2.06 Å, 0 to 1 V at 2.86 Å
   Cr: 6 O at 1.96–2.02 Å
   O: 2 to 3 V at 1.85–2.06 Å, 1 Li at 1.93–1.99 Å, 0 to 1 Cr at 1.96–2.02 Å

H) P1, 141.4 Å³ per formula unit, energy above the lowest 78 meV/atom
   Li: 5 O at 1.98–2.25 Å
   V: 6 O at 1.79–2.10 Å, 0 to 1 V at 2.86 Å
   Cr: 6 O at 1.95–2.01 Å
   O: 2 to 3 V at 1.79–2.10 Å, 0 to 2 Li at 1.98–2.25 Å, 0 to 1 Cr at 1.95–2.01 Å


# Li3CrV3O8 polymorphs (±2 kcal/mol)

A) Cm, 146.4 Å³ per formula unit, energy above the lowest 14.6 kcal/mol; a = 11.926 Å, b = 4.001 Å, c = 6.412 Å, β = 106.8 °
   Li: 5 O at 1.93–2.11 Å
   V: 6 O at 1.68–2.18 Å
   Cr: 6 O at 1.89–2.05 Å
   O: 1 to 3 V at 1.68–2.18 Å, 0 to 2 Cr at 1.89–2.05 Å, 1 to 3 Li at 1.93–2.11 Å

B) P1, 140.3 Å³ per formula unit, energy above the lowest 0.0 kcal/mol; a = 5.113 Å, b = 5.810 Å, c = 10.440 Å, α = 106.1 °, β = 94.9 °, γ = 106.8 °
   Li: 6 O at 2.04–2.27 Å
   V: 6 O at 1.84–2.05 Å, 0 to 2 V at 2.82–2.87 Å
   Cr: 6 O at 1.96–2.01 Å
   O: 0 to 2 Cr at 1.96–2.01 Å, 1 to 3 V at 1.84–2.05 Å, 2 to 3 Li at 2.04–2.27 Å